## Crystal structures (computed, machine-learned potential, ±5 kJ/mol per atom)

### Eu2Ir2O7
Space group Fd-3m (No. 227), 88 atoms in the conventional cell, origin choice 2
Cell: a = 10.223 Å
Eu ×16 at 0.5000 0.0000 0.5000
Ir ×16 at 0.0000 0.7500 0.2500
O ×8 at 0.3750 0.8750 0.3750
O ×48 at 0.3750 0.5846 0.3750
Volume 133.5 Å³ per formula unit, formation energy -2211 kJ/mol
Same arrangement of atoms: Pr2Ru2O7, Pb2Ir2O7, Tm2Ru2O7, Bi2Pt2O7

---

### Eu3IrO7
Space group C2/c (No. 15), 44 atoms in the conventional cell
Cell: a = 10.625 Å, b = 7.299 Å, c = 7.401 Å, β = 90.12 °
Eu ×4 at 0.0000 0.0000 0.5000
Eu ×8 at 0.7758 0.7006 0.2465
Ir ×4 at 0.0000 0.5000 0.5000
O ×4 at 0.0000 0.5954 0.2500
O ×8 at 0.3681 0.4758 0.2497
O ×8 at 0.1301 0.3192 0.4600
O ×8 at 0.8744 0.6963 0.9617
Volume 143.5 Å³ per formula unit, formation energy -2801 kJ/mol

---

### EuIr2P2
Space group P3_221 (No. 154), 15 atoms in the conventional cell
Cell: a = 6.661 Å, c = 7.051 Å
Eu ×3 at 0.3983 0.3983 0.0000
P ×6 at 0.8834 0.2233 0.0418
Ir ×3 at 0.8697 0.8697 0.0000
Ir ×3 at 0.4821 0.4821 0.5000
Volume 90.3 Å³ per formula unit, formation energy -443 kJ/mol